Crystal structures (calculated, ±0.05 eV per atom)

### ZrNbCr4
Space group F-43m (No. 216), 24 atoms in the conventional cell
Cell: a = 7.072 Å
Zr ×4 at 0.5000 0.0000 0.5000
Nb ×4 at 0.7500 0.2500 0.7500
Cr ×16 at 0.8752 0.3752 0.1248
Volume 88.4 Å³ per formula unit, formation energy -0.41 eV per formula unit

### Nd2Cr2O5
Space group P4/mmm (No. 123), 9 atoms in the conventional cell
Cell: a = 3.863 Å, c = 7.110 Å
Nd ×1 at 0.5000 0.5000 0.0000
Nd ×1 at 0.5000 0.5000 0.5000
Cr ×2 at 0.0000 0.0000 0.2176
O ×4 at 0.0000 0.5000 0.2290
O ×1 at 0.0000 0.0000 0.5000
Volume 106.1 Å³ per formula unit, formation energy -25.50 eV per formula unit

### NdCrO3
Space group Pm-3m (No. 221), 5 atoms in the conventional cell
Cell: a = 3.819 Å
Nd ×1 at 0.0000 0.0000 0.0000
Cr ×1 at 0.5000 0.5000 0.5000
O ×3 at 0.0000 0.5000 0.5000
Volume 55.7 Å³ per formula unit, formation energy -15.21 eV per formula unit

### NdCr2O2
Space group P1 (No. 1), 20 atoms in the conventional cell
Cell: a = 6.674 Å, b = 7.117 Å, c = 7.840 Å, α = 115.06 °, β = 97.89 °, γ = 109.71 °
Nd ×1 at 0.2016 0.2291 0.3744
Nd ×1 at 0.0882 0.7096 0.8494
Nd ×1 at 0.0477 0.1522 0.7647
Nd ×1 at 0.6336 0.8248 0.9976
Cr ×1 at 0.3933 0.5926 0.2223
Cr ×1 at 0.6371 0.3510 0.8110
Cr ×1 at 0.8588 0.7147 0.3274
Cr ×1 at 0.9267 0.4106 0.1444
Cr ×1 at 0.6332 0.6567 0.5796
Cr ×1 at 0.4679 0.2557 0.0767
Cr ×1 at 0.3548 0.8381 0.5703
Cr ×1 at 0.6371 0.1551 0.4044
O ×1 at 0.3920 0.0106 0.1464
O ×1 at 0.4036 0.1141 0.5482
O ×1 at 0.8804 0.6487 0.0573
O ×1 at 0.8597 0.2037 0.2555
O ×1 at 0.9526 0.7648 0.5928
O ×1 at 0.4186 0.4365 0.9428
O ×1 at 0.3480 0.6126 0.6643
O ×1 at 0.8650 0.3188 0.6705
Volume 75.0 Å³ per formula unit, formation energy -8.06 eV per formula unit

* * *

Crystal structures (±5 kJ/mol per atom)

### NdCrSe3
Space group Pnma (No. 62), 20 atoms in the conventional cell
Cell: a = 8.005 Å, b = 3.916 Å, c = 13.539 Å
Nd ×4; neighbours 9 Se at 3.03–3.22 Å
Cr ×4; neighbours 6 Se at 2.49–2.57 Å
Se ×4; neighbours 3 Cr at 2.49–2.54 Å, 2 Nd at 3.07–3.22 Å
Se ×4; neighbours 2 Cr at 2.57 Å, 3 Nd at 3.03–3.12 Å
Se ×4; neighbours 1 Cr at 2.49 Å, 4 Nd at 3.04 Å
Volume 106.1 Å³ per formula unit, formation energy -719 kJ/mol

---

### CrNi3
Space group I4/mmm (No. 139), 8 atoms in the conventional cell
Cell: a = 3.503 Å, c = 7.116 Å
Cr ×2; neighbours 12 Ni at 2.48–2.50 Å
Ni ×2; neighbours 4 Cr at 2.48 Å, 8 Ni at 2.50 Å
Ni ×4; neighbours 8 Ni at 2.48–2.50 Å, 4 Cr at 2.50 Å
Volume 43.7 Å³ per formula unit, formation energy 2 kJ/mol

---

### Cr2Ni
Space group Fd-3m (No. 227), 24 atoms in the conventional cell
Cell: a = 6.584 Å
Cr ×16; neighbours 6 Cr at 2.33 Å, 6 Ni at 2.73 Å
Ni ×8; neighbours 12 Cr at 2.73 Å, 4 Ni at 2.85 Å
Volume 35.7 Å³ per formula unit, formation energy 104 kJ/mol

---

### Cr4Ni
Space group Fmmm (No. 69), 20 atoms in the conventional cell
Cell: a = 2.912 Å, b = 3.973 Å, c = 20.170 Å
Cr ×8; neighbours 4 Ni at 2.46–2.80 Å, 10 Cr at 2.46–2.91 Å
Cr ×8; neighbours 14 Cr at 2.46–2.91 Å
Ni ×4; neighbours 8 Cr at 2.46–2.80 Å, 6 Ni at 2.46–2.91 Å
Volume 58.3 Å³ per formula unit, formation energy 24 kJ/mol

---

### Cr3Ni
Space group Pm-3m (No. 221), 4 atoms in the conventional cell
Cell: a = 3.600 Å
Cr ×3; neighbours 4 Ni at 2.55 Å, 8 Cr at 2.55 Å
Ni ×1; neighbours 12 Cr at 2.55 Å
Volume 46.7 Å³ per formula unit, formation energy 70 kJ/mol

---

### CrNi
Space group R-3m (No. 166), 6 atoms in the conventional cell
Cell: a = 2.505 Å, c = 12.514 Å
Cr ×3; neighbours 6 Cr at 2.51 Å, 6 Ni at 2.54 Å
Ni ×3; neighbours 6 Ni at 2.51 Å, 6 Cr at 2.54 Å
Volume 22.7 Å³ per formula unit, formation energy 33 kJ/mol